Relaxed crystal structures (calculated, machine-learned potential, ±0.05 eV/atom)

### NiH12N6O4
Space group P-1 (No. 2), 23 atoms in the conventional cell
Cell: a = 3.700 Å, b = 7.807 Å, c = 8.245 Å, α = 112.51 °, β = 99.15 °, γ = 99.66 °
Ni ×1 at 0.0000 0.0000 0.0000; neighbours 4 N at 1.77–1.88 Å
H ×2 at 0.9939 0.2845 0.4265; neighbours 1 O at 0.97 Å
H ×2 at 0.3440 0.8657 0.5855; neighbours 1 O at 0.97 Å
H ×2 at 0.5002 0.2142 0.7867; neighbours 1 O at 0.98 Å
H ×2 at 0.8222 0.7244 0.3021; neighbours 1 O at 0.98 Å
H ×2 at 0.3031 0.5162 0.2894; neighbours 1 N at 1.04 Å
H ×2 at 0.7269 0.6659 0.9737; neighbours 1 N at 1.04 Å
N ×2 at 0.8152 0.7317 0.8933; neighbours 1 H at 1.04 Å, 1 N at 1.24 Å, 1 Ni at 1.88 Å
N ×2 at 0.7071 0.0202 0.8201; neighbours 1 Ni at 1.77 Å
N ×2 at 0.1992 0.3746 0.2651; neighbours 1 H at 1.04 Å, 1 N at 1.24 Å
O ×2 at 0.3900 0.3233 0.8046; neighbours 2 H at 0.98 Å
O ×2 at 0.8564 0.2435 0.5020; neighbours 2 H at 0.97 Å
Volume 210.3 Å³ per formula unit, formation energy -0.148 eV/atom

### NiH6N2O6
Space group P-1 (No. 2), 30 atoms in the conventional cell
Cell: a = 4.807 Å, b = 5.171 Å, c = 12.871 Å, α = 91.09 °, β = 98.50 °, γ = 95.76 °
Ni ×2 at 0.5694 0.3081 0.3338; neighbours 5 H at 1.44–1.75 Å, 1 O at 1.87 Å
H ×2 at 0.2844 0.4851 0.5583; neighbours 1 Ni at 1.75 Å
H ×2 at 0.7274 0.3773 0.4641; neighbours 1 Ni at 1.75 Å
H ×2 at 0.1460 0.5668 0.7019; neighbours 1 Ni at 1.59 Å
H ×2 at 0.2440 0.1818 0.8879; neighbours 1 O at 0.98 Å
H ×2 at 0.4382 0.2194 0.2297; neighbours 1 Ni at 1.44 Å
H ×2 at 0.2557 0.6191 0.7556; neighbours 1 Ni at 1.55 Å
N ×2 at 0.8951 0.0227 0.6323; neighbours 3 O at 1.23–1.30 Å
N ×2 at 0.8733 0.2575 0.8948; neighbours 3 O at 1.21–1.36 Å
O ×2 at 0.1398 0.0591 0.6127; neighbours 1 N at 1.24 Å
O ×2 at 0.7715 0.1952 0.6663; neighbours 1 N at 1.23 Å
O ×2 at 0.6404 0.1622 0.9060; neighbours 1 N at 1.21 Å
O ×2 at 0.7695 0.7886 0.6151; neighbours 1 N at 1.30 Å, 1 Ni at 1.87 Å
O ×2 at 0.9563 0.4840 0.8891; neighbours 1 N at 1.21 Å
O ×2 at 0.0618 0.0793 0.8886; neighbours 1 H at 0.98 Å, 1 N at 1.36 Å
Volume 157.3 Å³ per formula unit, formation energy -0.167 eV/atom

* * *

Relaxed crystal structures (±0.05 eV per atom)

### NiH8N2O10
Space group P-1 (No. 2), 42 atoms in the conventional cell
Cell: a = 5.465 Å, b = 7.408 Å, c = 10.003 Å, α = 111.27 °, β = 92.80 °, γ = 101.55 °
Ni ×1 at 0.0000 0.0000 0.0000; neighbours 6 O at 2.04–2.07 Å
Ni ×1 at 0.5000 0.0000 0.5000; neighbours 6 O at 2.05 Å
H ×2 at 0.4435 0.1610 0.9576; neighbours 1 O at 0.98 Å
H ×2 at 0.2609 0.2714 0.9152; neighbours 1 O at 0.97 Å
H ×2 at 0.7663 0.9381 0.7465; neighbours 1 O at 0.97 Å
H ×2 at 0.7228 0.7253 0.7511; neighbours 1 O at 0.97 Å
H ×2 at 0.9548 0.1537 0.6233; neighbours 1 O at 0.98 Å
H ×2 at 0.8021 0.2873 0.7222; neighbours 1 O at 0.97 Å
H ×2 at 0.2647 0.7277 0.6049; neighbours 1 O at 0.97 Å
H ×2 at 0.2779 0.9438 0.7176; neighbours 1 O at 0.97 Å
N ×2 at 0.1520 0.6164 0.9118; neighbours 3 O at 1.23–1.29 Å
N ×2 at 0.3345 0.3795 0.6004; neighbours 3 O at 1.23–1.29 Å
O ×2 at 0.2732 0.1399 0.9105; neighbours 2 H at 0.97 Å, 1 Ni at 2.07 Å
O ×2 at 0.8328 0.8578 0.7905; neighbours 2 H at 0.97 Å, 1 Ni at 2.04 Å
O ×2 at 0.2333 0.8065 0.9769; neighbours 1 N at 1.29 Å, 1 Ni at 2.06 Å
O ×2 at 0.3094 0.5144 0.8929; neighbours 1 N at 1.23 Å
O ×2 at 0.9246 0.5462 0.8730; neighbours 1 N at 1.23 Å
O ×2 at 0.3489 0.8675 0.6342; neighbours 2 H at 0.97 Å, 1 Ni at 2.05 Å
O ×2 at 0.7958 0.1484 0.6644; neighbours 2 H at 0.97 Å, 1 Ni at 2.06 Å
O ×2 at 0.2649 0.1905 0.5706; neighbours 1 N at 1.29 Å, 1 Ni at 2.06 Å
O ×2 at 0.1677 0.4694 0.6012; neighbours 1 N at 1.23 Å
O ×2 at 0.5611 0.4596 0.6272; neighbours 1 N at 1.23 Å
Volume 183.2 Å³ per formula unit, formation energy -18.35 eV per formula unit

### NiH4N2O8
Space group P2_1/c (No. 14), 30 atoms in the conventional cell
Cell: a = 5.644 Å, b = 5.856 Å, c = 8.325 Å, β = 90.61 °
Ni ×2 at 0.0000 0.5000 0.5000; neighbours 6 O at 2.02–2.09 Å
H ×4 at 0.4085 0.7142 0.5152; neighbours 1 O at 0.97 Å
H ×4 at 0.2139 0.8309 0.6128; neighbours 1 O at 0.97 Å
N ×4 at 0.2480 0.1562 0.2974; neighbours 3 O at 1.22–1.27 Å
O ×4 at 0.0468 0.1220 0.2337; neighbours 1 N at 1.26 Å, 1 Ni at 2.09 Å
O ×4 at 0.4286 0.0794 0.2404; neighbours 1 N at 1.22 Å
O ×4 at 0.2580 0.2750 0.4253; neighbours 1 N at 1.27 Å, 1 Ni at 2.06 Å
O ×4 at 0.2415 0.7543 0.5116; neighbours 2 H at 0.97 Å, 1 Ni at 2.02 Å
Volume 137.6 Å³ per formula unit, formation energy -11.47 eV per formula unit

### NiH6PNO5
Space group Pmn2_1 (No. 31), 28 atoms in the conventional cell
Cell: a = 5.529 Å, b = 8.764 Å, c = 4.700 Å
Ni ×2 at 0.5000 0.9812 0.0735; neighbours 6 O at 2.01–2.14 Å
P ×2 at 0.5000 0.1902 0.5001; neighbours 4 O at 1.51–1.56 Å
H ×4 at 0.6400 0.8123 0.4859; neighbours 1 O at 0.97 Å
H ×2 at 0.5000 0.4616 0.7514; neighbours 1 N at 1.04 Å
H ×2 at 0.5000 0.4560 0.1122; neighbours 1 N at 1.04 Å
H ×4 at 0.6529 0.5935 0.9401; neighbours 1 N at 1.03 Å
N ×2 at 0.5000 0.5273 0.9356; neighbours 4 H at 1.03 Å
O ×2 at 0.5000 0.7985 0.3629; neighbours 2 H at 0.97 Å, 1 Ni at 2.10 Å
O ×2 at 0.5000 0.1662 0.8192; neighbours 1 P at 1.51 Å, 1 Ni at 2.01 Å
O ×4 at 0.7212 0.1132 0.3531; neighbours 1 P at 1.56 Å, 2 Ni at 2.03–2.14 Å
O ×2 at 0.5000 0.3620 0.4377; neighbours 1 P at 1.53 Å
Volume 113.9 Å³ per formula unit, formation energy -18.87 eV per formula unit

### NiH16PNO10
Space group Pmn2_1 (No. 31), 58 atoms in the conventional cell
Cell: a = 6.903 Å, b = 6.056 Å, c = 11.104 Å
Ni ×2 at 0.5000 0.1355 0.6274; neighbours 6 O at 2.04–2.09 Å
P ×2 at 0.5000 0.4972 0.0004; neighbours 4 O at 1.54 Å
H ×2 at 0.5000 0.7875 0.7953; neighbours 1 O at 0.99 Å
H ×2 at 0.5000 0.6882 0.6636; neighbours 1 O at 0.97 Å
H ×4 at 0.3835 0.5084 0.5102; neighbours 1 O at 0.99 Å
H ×4 at 0.3014 0.2926 0.8193; neighbours 1 O at 0.99 Å
H ×4 at 0.1821 0.3335 0.6992; neighbours 1 O at 0.99 Å
H ×4 at 0.1840 0.1257 0.4849; neighbours 1 O at 0.99 Å
H ×4 at 0.2566 0.8798 0.4977; neighbours 1 O at 0.98 Å
H ×2 at 0.5000 0.2729 0.2207; neighbours 1 N at 1.04 Å
H ×2 at 0.5000 0.1426 0.3581; neighbours 1 N at 1.02 Å
H ×4 at 0.3798 0.0304 0.2457; neighbours 1 N at 1.03 Å
N ×2 at 0.5000 0.1229 0.2667; neighbours 4 H at 1.02–1.04 Å
O ×2 at 0.5000 0.8256 0.7089; neighbours 2 H at 0.97 Å, 1 Ni at 2.08 Å
O ×2 at 0.5000 0.4529 0.5529; neighbours 2 H at 0.99 Å, 1 Ni at 2.09 Å
O ×4 at 0.2770 0.2328 0.7374; neighbours 2 H at 0.99 Å, 1 Ni at 2.05 Å
O ×4 at 0.2990 0.0344 0.5050; neighbours 2 H at 0.98 Å, 1 Ni at 2.04 Å
O ×2 at 0.5000 0.5171 0.1388; neighbours 1 P at 1.54 Å
O ×2 at 0.5000 0.7300 0.9444; neighbours 1 P at 1.54 Å
O ×4 at 0.3168 0.3745 0.9590; neighbours 1 P at 1.54 Å
Volume 232.1 Å³ per formula unit, formation energy -35.71 eV per formula unit